Relaxed crystal structures (calculated, from a machine-learned potential, ±0.03 eV per atom)

### NaZnInS3O12
Space group R3c (No. 161), 108 atoms in the conventional cell
Cell: a = 8.618 Å, c = 22.145 Å
Na ×6 at 0.3333 0.6667 0.1646; neighbours 6 O at 2.39–2.47 Å
Zn ×6 at 0.3333 0.6667 0.0193; neighbours 6 O at 2.05–2.11 Å
In ×6 at 0.3333 0.6667 0.3150; neighbours 6 O at 2.08–2.13 Å
S ×18 at 0.3007 0.0029 0.2509; neighbours 4 O at 1.45–1.48 Å
O ×18 at 0.1996 0.9939 0.3044; neighbours 1 S at 1.45 Å, 1 Zn at 2.05 Å
O ×18 at 0.4472 0.3129 0.0282; neighbours 1 S at 1.47 Å, 1 In at 2.08 Å
O ×18 at 0.3701 0.5061 0.0831; neighbours 1 S at 1.46 Å, 1 Zn at 2.11 Å, 1 Na at 2.39 Å
O ×18 at 0.3389 0.8529 0.2504; neighbours 1 S at 1.48 Å, 1 In at 2.13 Å, 1 Na at 2.47 Å
Volume 237.4 Å³ per formula unit, formation energy -32.12 eV per formula unit

### Na2ScInSi4O12
Space group C2 (No. 5), 40 atoms in the conventional cell
Cell: a = 9.850 Å, b = 9.047 Å, c = 5.345 Å, β = 107.33 °
Na ×2 at 0.5000 0.8023 0.0000; neighbours 8 O at 2.37–2.91 Å
Na ×2 at 0.5000 0.1972 0.5000; neighbours 8 O at 2.38–2.91 Å
Sc ×2 at 0.5000 0.3950 0.0000; neighbours 6 O at 2.01–2.18 Å
In ×2 at 0.5000 0.6036 0.5000; neighbours 6 O at 2.07–2.20 Å
Si ×4 at 0.2919 0.0875 0.9985; neighbours 4 O at 1.59–1.65 Å
Si ×4 at 0.7086 0.9134 0.5025; neighbours 4 O at 1.59–1.65 Å
O ×4 at 0.3606 0.2477 0.0617; neighbours 1 Si at 1.59 Å, 1 Sc at 2.01 Å, 1 Na at 2.38 Å
O ×4 at 0.6441 0.7527 0.4320; neighbours 1 Si at 1.59 Å, 1 In at 2.07 Å, 1 Na at 2.37 Å
O ×4 at 0.3490 0.0102 0.7703; neighbours 2 Si at 1.64 Å, 2 Na at 2.48–2.91 Å
O ×4 at 0.6489 0.9910 0.7280; neighbours 2 Si at 1.65 Å, 2 Na at 2.46–2.91 Å
O ×4 at 0.1194 0.0790 0.9044; neighbours 1 Si at 1.62 Å, 1 In at 2.14 Å, 1 Sc at 2.18 Å, 1 Na at 2.47 Å
O ×4 at 0.8814 0.9196 0.6044; neighbours 1 Si at 1.63 Å, 1 Sc at 2.10 Å, 1 In at 2.20 Å, 1 Na at 2.47 Å
Volume 227.4 Å³ per formula unit, formation energy -60.76 eV per formula unit

### Na6InTa3Si6O24
Space group P1 (No. 1), 120 atoms in the conventional cell
Cell: a = 8.956 Å, b = 8.958 Å, c = 22.049 Å, α = 90.19 °, β = 90.07 °, γ = 119.99 °
Na: neighbours 5 to 8 O at 2.29–3.01 Å
Ta: neighbours 6 O at 1.89–2.05 Å
In: neighbours 6 O at 2.05–2.20 Å
Si: neighbours 4 O at 1.58–1.67 Å
O: neighbours 1 Si at 1.58–1.67 Å, 0 to 1 In at 2.05–2.20 Å, 0 to 3 Na at 2.29–3.01 Å, 0 to 1 Ta at 1.89–2.05 Å
Volume 510.7 Å³ per formula unit, formation energy -114.80 eV per formula unit

* * *

Relaxed crystal structures (±0.7 kcal/mol per atom)

### NaInSnWO6
Space group F-43m (No. 216), 40 atoms in the conventional cell
Cell: a = 8.012 Å
Na ×4 at 0.5000 0.5000 0.5000; neighbours 12 O at 2.83 Å
In ×4 at 0.2500 0.2500 0.2500; neighbours 6 O at 2.10 Å
Sn ×4 at 0.0000 0.0000 0.0000; neighbours 12 O at 2.83 Å
W ×4 at 0.7500 0.2500 0.2500; neighbours 6 O at 1.90 Å
O ×24 at 0.7500 0.4874 0.2500; neighbours 1 W at 1.90 Å, 1 In at 2.10 Å, 2 Sn at 2.83 Å, 2 Na at 2.83 Å
Volume 128.6 Å³ per formula unit, formation energy -430 kcal/mol
Same arrangement of atoms: NaSrCeMnO6, BaSrDySbO6, BaEuDyVO6, BaSrNdCrO6

### NaSrInWO6
Space group F-43m (No. 216), 40 atoms in the conventional cell
Cell: a = 8.010 Å
Na ×4 at 0.0000 0.0000 0.0000; neighbours 12 O at 2.83 Å
Sr ×4 at 0.0000 0.0000 0.5000; neighbours 12 O at 2.83 Å
In ×4 at 0.7500 0.2500 0.2500; neighbours 6 O at 2.10 Å
W ×4 at 0.2500 0.7500 0.7500; neighbours 6 O at 1.90 Å
O ×24 at 0.0126 0.7500 0.7500; neighbours 1 W at 1.90 Å, 1 In at 2.10 Å, 2 Na at 2.83 Å, 2 Sr at 2.83 Å
Volume 128.5 Å³ per formula unit, formation energy -557 kcal/mol
Same arrangement of atoms: KCaSmSeO6, KCeEuWO6, NaNdZrTiO6, SrCaZrSnO6

### NaInTe2O6
Space group Pbca (No. 61), 80 atoms in the conventional cell
Cell: a = 8.243 Å, b = 13.526 Å, c = 10.592 Å
Na ×8 at 0.1094 0.3561 0.2668; neighbours 6 O at 2.40–2.86 Å
In ×8 at 0.7056 0.4868 0.4971; neighbours 6 O at 2.11–2.19 Å
Te ×8 at 0.8473 0.2558 0.4827; neighbours 3 O at 1.84–1.89 Å
Te ×8 at 0.9699 0.5813 0.2821; neighbours 3 O at 1.88–1.90 Å
O ×8 at 0.6581 0.3318 0.4547; neighbours 1 Te at 1.89 Å, 1 In at 2.18 Å, 1 Na at 2.40 Å
O ×8 at 0.7361 0.1390 0.5257; neighbours 1 Te at 1.88 Å, 1 In at 2.13 Å, 1 Na at 2.44 Å
O ×8 at 0.9007 0.2328 0.3161; neighbours 1 Te at 1.84 Å, 1 Na at 2.45 Å
O ×8 at 0.8964 0.4670 0.3670; neighbours 1 Te at 1.89 Å, 1 In at 2.11 Å, 1 Na at 2.54 Å
O ×8 at 0.0013 0.5138 0.1269; neighbours 1 Te at 1.90 Å, 2 In at 2.17–2.19 Å, 1 Na at 2.74 Å
O ×8 at 0.1855 0.5565 0.3301; neighbours 1 Te at 1.88 Å, 1 In at 2.12 Å, 1 Na at 2.86 Å
Volume 147.6 Å³ per formula unit, formation energy -354 kcal/mol

### NaInW2O6
Space group Fm-3m (No. 225), 40 atoms in the conventional cell
Cell: a = 7.827 Å
Na ×4 at 0.0000 0.0000 0.5000; neighbours 12 O at 2.77 Å
In ×4 at 0.5000 0.0000 0.5000; neighbours 12 O at 2.77 Å
W ×8 at 0.7500 0.2500 0.7500; neighbours 6 O at 1.96 Å
O ×24 at 0.7500 0.7500 0.5000; neighbours 2 W at 1.96 Å, 2 Na at 2.77 Å, 2 In at 2.77 Å
Volume 119.9 Å³ per formula unit, formation energy -445 kcal/mol
Same arrangement of atoms: BaLaFe2O6, NaLaSn2O6, KNdZr2O6, KNdHf2O6